Crystal structure (calculated, from a machine-learned potential, ±0.7 kcal/mol per atom)

NaNiO2
Space group Cmcm (No. 63), 16 atoms in the conventional cell
Cell: a = 2.816 Å, b = 5.297 Å, c = 10.491 Å
Na ×4 at 0.0000 0.3171 0.2500; neighbours 6 O at 2.32–2.35 Å
Ni ×4 at 0.5000 0.5000 0.5000; neighbours 6 O at 1.90–2.16 Å
O ×8 at 0.5000 0.1415 0.4021; neighbours 3 Ni at 1.90–2.16 Å, 3 Na at 2.32–2.35 Å
Volume 39.1 Å³ per formula unit, formation energy -128 kcal/mol

---

Crystal structures (±1.2 kcal/mol per atom)

### ScIn2
Space group Cmmm (No. 65), 12 atoms in the conventional cell
Cell: a = 4.417 Å, b = 13.474 Å, c = 4.433 Å
Sc ×4 at 0.5000 0.6566 0.5000; neighbours 10 In at 3.05–3.16 Å, 3 Sc at 3.35–4.22 Å
In ×4 at 0.5000 0.8239 0.0000; neighbours 6 In at 2.97–3.25 Å, 6 Sc at 3.14–3.16 Å
In ×2 at 0.0000 0.5000 0.5000; neighbours 4 Sc at 3.05 Å, 8 In at 3.13–3.25 Å
In ×2 at 0.5000 0.5000 0.0000; neighbours 4 Sc at 3.06 Å, 8 In at 3.13–3.24 Å
Volume 66.0 Å³ per formula unit, formation energy -30 kcal/mol

---

### Os3O
Space group P2_1/m (No. 11), 8 atoms in the conventional cell
Cell: a = 5.983 Å, b = 2.733 Å, c = 6.343 Å, β = 91.40 °
Os ×2 at 0.9075 0.7500 0.1437; neighbours 1 O at 2.05 Å, 6 Os at 2.55–2.70 Å
Os ×2 at 0.8323 0.7500 0.5621; neighbours 1 O at 1.94 Å, 5 Os at 2.57–2.70 Å
Os ×2 at 0.3499 0.7500 0.1277; neighbours 1 O at 2.03 Å, 5 Os at 2.65 Å
O ×2 at 0.6254 0.7500 0.3217; neighbours 3 Os at 1.94–2.05 Å
Volume 51.9 Å³ per formula unit, formation energy 6 kcal/mol